## Relaxed crystal structures (calculated, ±1.2 kcal/mol per atom)

LaYIn6
Space group P4/mmm (No. 123), 8 atoms in the conventional cell
Cell: a = 4.641 Å, c = 9.253 Å
La ×1 at 0.0000 0.0000 0.0000; neighbours 12 In at 3.28–3.33 Å, 2 Y at 4.63 Å, 4 La at 4.64 Å
Y ×1 at 0.0000 0.0000 0.5000; neighbours 12 In at 3.23–3.28 Å, 2 La at 4.63 Å, 4 Y at 4.64 Å
In ×1 at 0.5000 0.5000 0.0000; neighbours 4 La at 3.28 Å, 8 In at 3.33 Å
In ×1 at 0.5000 0.5000 0.5000; neighbours 8 In at 3.23 Å, 4 Y at 3.28 Å
In ×4 at 0.5000 0.0000 0.2574; neighbours 8 In at 3.23–3.33 Å, 2 Y at 3.23 Å, 2 La at 3.33 Å
Volume 199.3 Å³ per formula unit, formation energy -102 kcal/mol
Same arrangement of atoms: UZrAl6, LaThPb6, PuUSn6

Li5In4
Space group P-3m1 (No. 164), 9 atoms in the conventional cell
Cell: a = 4.710 Å, c = 8.749 Å
Li ×2 at 0.6667 0.3333 0.8806; neighbours 7 In at 2.83–3.30 Å, 4 Li at 2.91 Å
Li ×1 at 0.0000 0.0000 0.0000; neighbours 8 In at 2.91–3.27 Å, 6 Li at 2.91 Å
Li ×2 at 0.6667 0.3333 0.5485; neighbours 4 Li at 2.85–2.91 Å, 7 In at 2.91–3.31 Å
In ×2 at 0.0000 0.0000 0.3325; neighbours 10 Li at 2.91–3.31 Å, 4 In at 2.93 Å
In ×2 at 0.6667 0.3333 0.2079; neighbours 8 Li at 2.83–3.27 Å, 3 In at 2.93 Å
Volume 168.1 Å³ per formula unit, formation energy -70 kcal/mol

Li3In
Space group I4/mmm (No. 139), 8 atoms in the conventional cell
Cell: a = 4.029 Å, c = 8.866 Å
Li ×4 at 0.5000 0.0000 0.7500; neighbours 8 Li at 2.85–3.00 Å, 4 In at 3.00 Å
Li ×2 at 0.0000 0.0000 0.5000; neighbours 4 In at 2.85 Å, 8 Li at 3.00 Å
In ×2 at 0.0000 0.0000 0.0000; neighbours 12 Li at 2.85–3.00 Å
Volume 72.0 Å³ per formula unit, formation energy -22 kcal/mol
Same arrangement of atoms: RhHg3, K3Pm, Mn3Bi, Tc3In

Li13In3
Space group Fd-3m (No. 227), 128 atoms in the conventional cell, origin choice 2
Cell: a = 13.168 Å
Li ×8 at 0.3750 0.3750 0.3750; neighbours 4 Li at 2.72 Å, 4 In at 2.85 Å
Li ×16 at 0.0000 0.5000 0.5000; neighbours 6 Li at 2.83 Å, 2 In at 2.85 Å
Li ×32 at 0.7444 0.2444 0.2444; neighbours 7 Li at 2.72–2.87 Å, 4 In at 2.98–3.22 Å
Li ×48 at 0.8750 0.1280 0.3750; neighbours 6 Li at 2.83–2.87 Å, 3 In at 2.87–3.25 Å
In ×8 at 0.8750 0.3750 0.3750; neighbours 14 Li at 2.85–3.25 Å
In ×16 at 0.5000 0.0000 0.0000; neighbours 14 Li at 2.85–3.22 Å
Volume 285.4 Å³ per formula unit, formation energy -78 kcal/mol

Li3In2
Space group R-3m (No. 166), 15 atoms in the conventional cell
Cell: a = 4.678 Å, c = 14.494 Å
Li ×6 at 0.3333 0.6667 0.2632; neighbours 4 Li at 2.80–2.89 Å, 7 In at 2.82–3.35 Å
Li ×3 at 0.6667 0.3333 0.3333; neighbours 6 Li at 2.89 Å, 8 In at 3.01–3.26 Å
In ×6 at 0.0000 0.0000 0.2073; neighbours 11 Li at 2.82–3.35 Å, 3 In at 2.95 Å
Volume 91.6 Å³ per formula unit, formation energy -39 kcal/mol

Li2In
Space group Cmcm (No. 63), 12 atoms in the conventional cell
Cell: a = 4.685 Å, b = 9.897 Å, c = 4.671 Å
Li ×4 at 0.0000 0.2573 0.7500; neighbours 4 Li at 2.79–2.86 Å, 5 In at 2.80–3.26 Å
Li ×4 at 0.5000 0.4097 0.7500; neighbours 6 Li at 2.79–2.94 Å, 7 In at 2.93–3.31 Å
In ×4 at 0.5000 0.0871 0.7500; neighbours 12 Li at 2.80–3.31 Å, 2 In at 2.90 Å
Volume 54.2 Å³ per formula unit, formation energy -22 kcal/mol